# TbFe6Ga6 polymorphs (calculated, ±2 kcal/mol)

1) Fmmm, 190.2 Å³ per formula unit, relative energy 38.1 kcal/mol; a = 5.193 Å, b = 12.003 Å, c = 12.204 Å
   Tb (0.500, 0.500, 0.000): 8 Ga at 3.01–3.27 Å, 12 Fe at 3.16–3.32 Å
   Ga (0.250, 0.250, 0.500): 4 Fe at 2.55 Å, 6 Ga at 2.60–2.77 Å, 2 Tb at 3.27 Å
   Ga (0.000, 0.332, 0.316): 6 Fe at 2.53–2.90 Å, 3 Ga at 2.56–2.77 Å, 1 Tb at 3.01 Å
   Fe (0.500, 0.103, 0.108): 4 Fe at 2.48–2.63 Å, 6 Ga at 2.55–2.90 Å, 2 Tb at 3.16 Å
   Fe (0.750, 0.000, 0.250): 6 Fe at 2.50–2.60 Å, 4 Ga at 2.53 Å, 2 Tb at 3.32 Å
2) Immm, 184.3 Å³ per formula unit, relative energy 0.0 kcal/mol; a = 5.021 Å, b = 8.492 Å, c = 8.643 Å
   Tb (0.500, 0.500, 0.500): 8 Ga at 2.84–2.98 Å, 12 Fe at 3.25–3.28 Å
   Ga (0.500, 0.000, 0.815): 6 Fe at 2.53–2.61 Å, 2 Ga at 2.86 Å, 2 Tb at 2.98 Å
   Ga (0.000, 0.000, 0.655): 6 Fe at 2.57–2.60 Å, 3 Ga at 2.68–2.86 Å, 1 Tb at 2.98 Å
   Ga (0.500, 0.835, 0.500): 6 Fe at 2.60–2.63 Å, 1 Ga at 2.81 Å, 1 Tb at 2.84 Å
   Fe (0.000, 0.258, 0.500): 4 Fe at 2.50 Å, 6 Ga at 2.57–2.63 Å, 2 Tb at 3.25 Å
   Fe (0.750, 0.750, 0.250): 4 Fe at 2.50 Å, 6 Ga at 2.53–2.60 Å, 2 Tb at 3.28 Å


# Isostructural Tb2E3Ga9, E = Co, Rh and Ir, Cmcm (No. 63) (±0.05 eV/atom)

{"compound": "Tb2Co3Ga9", "a (Å)": "12.648", "b (Å)": "7.345", "c (Å)": "9.369", "E–Ga distance (Å)": "2.48", "formation energy from the elements (eV/atom)": "-0.560"}
{"compound": "Tb2Rh3Ga9", "a (Å)": "12.890", "b (Å)": "7.493", "c (Å)": "9.448", "E–Ga distance (Å)": "2.54", "formation energy from the elements (eV/atom)": "-0.812"}
{"compound": "Tb2Ir3Ga9", "a (Å)": "12.942", "b (Å)": "7.513", "c (Å)": "9.416", "E–Ga distance (Å)": "2.54", "formation energy from the elements (eV/atom)": "-0.772"}


# Isostructural TbXGa, X = Ni, Pd and Pt, Pnma (No. 62) (±5 kJ/mol per atom)

compound: TbNiGa, TbPdGa, TbPtGa
a (Å): 6.834, 6.901, 6.892
b (Å): 4.271, 4.426, 4.384
c (Å): 7.321, 7.571, 7.608
volume per formula unit (Å³): 53.4, 57.8, 57.5
energy of formation (kJ/mol): -198, -278, -334